# Crystal structures (calculated, machine-learned potential, ±3 kJ/mol per atom)

Mn4Ta2O9
Space group Cc (No. 9), 60 atoms in the conventional cell
Cell: a = 9.879 Å, b = 5.308 Å, c = 13.204 Å, β = 92.75 °
Ta ×4 at 0.4936 0.5154 0.9958
Ta ×4 at 0.3299 0.0080 0.1709
Mn ×4 at 0.1525 0.4957 0.3374
Mn ×4 at 0.1212 0.5115 0.0989
Mn ×4 at 0.2787 0.9856 0.4276
Mn ×4 at 0.4472 0.5001 0.2624
O ×4 at 0.0058 0.6291 0.2303
O ×4 at 0.4136 0.1887 0.0392
O ×4 at 0.4480 0.6979 0.1216
O ×4 at 0.2459 0.3134 0.2043
O ×4 at 0.2929 0.8099 0.2857
O ×4 at 0.1827 0.1154 0.5767
O ×4 at 0.0742 0.1481 0.3790
O ×4 at 0.1201 0.7054 0.4684
O ×4 at 0.3490 0.6394 0.9131
Volume 172.9 Å³ per formula unit, formation energy -3747 kJ/mol

---

MnTaO4
Space group P-1 (No. 2), 12 atoms in the conventional cell
Cell: a = 4.639 Å, b = 4.981 Å, c = 5.674 Å, α = 87.23 °, β = 86.11 °, γ = 88.52 °
Ta ×2 at 0.5124 0.7473 0.6702
Mn ×2 at 0.9995 0.7533 0.1559
O ×2 at 0.2316 0.4348 0.1302
O ×2 at 0.7726 0.0822 0.1108
O ×2 at 0.2782 0.9316 0.3965
O ×2 at 0.7263 0.5798 0.3795
Volume 65.3 Å³ per formula unit, formation energy -1535 kJ/mol

---

ZnMnTa2O8
Space group C2 (No. 5), 48 atoms in the conventional cell
Cell: a = 19.478 Å, b = 5.574 Å, c = 4.919 Å, β = 103.91 °
Ta ×4 at 0.8755 0.8139 0.8542
Ta ×4 at 0.6211 0.6962 0.6473
Mn ×2 at 0.0000 0.3552 0.0000
Mn ×2 at 0.0000 0.6576 0.5000
Zn ×4 at 0.7425 0.8174 0.2631
O ×4 at 0.9398 0.8766 0.5974
O ×4 at 0.5593 0.6283 0.9054
O ×4 at 0.9458 0.6091 0.1232
O ×4 at 0.5538 0.9022 0.3739
O ×4 at 0.8307 0.9024 0.1481
O ×4 at 0.8129 0.3847 0.1425
O ×4 at 0.6921 0.1230 0.3573
O ×4 at 0.8306 0.1047 0.6432
Volume 129.6 Å³ per formula unit, formation energy -2900 kJ/mol

---

Zn2MnTa2O8
Space group C2/c (No. 15), 52 atoms in the conventional cell
Cell: a = 19.259 Å, b = 5.899 Å, c = 5.234 Å, β = 90.24 °
Ta ×8 at 0.6172 0.6591 0.7360
Mn ×4 at 0.5000 0.1554 0.7500
Zn ×8 at 0.7802 0.6531 0.7659
O ×8 at 0.5714 0.6103 0.0669
O ×8 at 0.5610 0.8749 0.5953
O ×8 at 0.6804 0.6018 0.4369
O ×8 at 0.6940 0.1466 0.3646
Volume 148.6 Å³ per formula unit, formation energy -3239 kJ/mol

---

TbMn2O5
Space group Pbam (No. 55), 32 atoms in the conventional cell
Cell: a = 7.269 Å, b = 8.498 Å, c = 5.665 Å
Tb ×4 at 0.3615 0.1721 0.5000
Mn ×4 at 0.0887 0.3502 0.0000
Mn ×4 at 0.5000 0.5000 0.7553
O ×8 at 0.8966 0.7935 0.7434
O ×4 at 0.3480 0.4334 0.0000
O ×4 at 0.0000 0.5000 0.7715
O ×4 at 0.1631 0.9450 0.5000
Volume 87.5 Å³ per formula unit, formation energy -2059 kJ/mol

---

TbMnO3
Space group Pnma (No. 62), 20 atoms in the conventional cell
Cell: a = 5.841 Å, b = 7.377 Å, c = 5.272 Å
Tb ×4 at 0.0834 0.2500 0.0182
Mn ×4 at 0.0000 0.0000 0.5000
O ×4 at 0.4633 0.2500 0.8895
O ×8 at 0.3266 0.0532 0.2992
Volume 56.8 Å³ per formula unit, formation energy -1462 kJ/mol

---

Tb2Mn2O7
Space group Fd-3m (No. 227), 88 atoms in the conventional cell, origin choice 2
Cell: a = 9.925 Å
Tb ×16 at 0.7500 0.0000 0.2500
Mn ×16 at 0.5000 0.0000 0.5000
O ×48 at 0.5787 0.8750 0.3750
O ×8 at 0.8750 0.8750 0.3750
Volume 122.2 Å³ per formula unit, formation energy -3049 kJ/mol
Same arrangement of atoms: Sm2Ru2O7, Pb2Tm2O7, Dy2Mo2O7, Y2Ge2O7

---

Mn4TeO8
Space group P-1 (No. 2), 13 atoms in the conventional cell
Cell: a = 6.089 Å, b = 6.100 Å, c = 6.144 Å, α = 91.81 °, β = 119.59 °, γ = 117.76 °
Mn ×1 at 0.0000 0.5000 0.5000
Mn ×1 at 0.0000 0.5000 0.0000
Mn ×1 at 0.0000 0.0000 0.0000
Mn ×1 at 0.5000 0.5000 0.5000
Te ×1 at 0.5000 0.0000 0.5000
O ×2 at 0.5174 0.7579 0.3125
O ×2 at 0.9314 0.6817 0.7514
O ×2 at 0.9420 0.2385 0.7448
O ×2 at 0.5020 0.2081 0.2734
Volume 165.2 Å³ per formula unit, formation energy -2183 kJ/mol

---

# Crystal structures (±0.03 eV/atom)

MnTe6O13
Space group R-3 (No. 148), 120 atoms in the conventional cell
Cell: a = 10.185 Å, c = 19.112 Å
Mn ×6 at 0.6667 0.3333 0.0899; neighbours 6 O at 2.12–2.20 Å
Te ×18 at 0.9037 0.4877 0.9294; neighbours 4 O at 1.85–2.16 Å
Te ×18 at 0.0604 0.2316 0.9095; neighbours 4 O at 1.85–2.21 Å
O ×18 at 0.8732 0.4219 0.0258; neighbours 2 Te at 1.93–2.16 Å, 1 Mn at 2.20 Å
O ×18 at 0.7164 0.5304 0.1476; neighbours 1 Te at 1.85 Å, 1 Mn at 2.12 Å
O ×6 at 0.6667 0.3333 0.9226; neighbours 3 Te at 2.13 Å
O ×18 at 0.9169 0.3324 0.8860; neighbours 2 Te at 1.85–2.21 Å
O ×18 at 0.1822 0.1285 0.9308; neighbours 2 Te at 1.91–2.03 Å
Volume 286.2 Å³ per formula unit, formation energy -1.254 eV/atom
Same arrangement of atoms: NiTe6O13, FeTe6O13, ZnTe6O13, CoTe6O13

Mn3Ti3Te2O16
Space group Cm (No. 8), 48 atoms in the conventional cell
Cell: a = 10.617 Å, b = 5.886 Å, c = 9.083 Å, β = 92.62 °
Ti ×4 at 0.9103 0.2510 0.7939; neighbours 6 O at 1.88–2.06 Å
Ti ×2 at 0.8360 0.0000 0.2837; neighbours 6 O at 1.90–2.01 Å
Mn ×2 at 0.6664 0.5000 0.7931; neighbours 6 O at 2.06–2.19 Å
Mn ×4 at 0.5870 0.7546 0.2977; neighbours 6 O at 1.90–2.26 Å
Te ×2 at 0.8303 0.5000 0.5119; neighbours 6 O at 1.90–1.95 Å
Te ×2 at 0.6633 0.0000 0.0137; neighbours 6 O at 1.88–1.98 Å
O ×4 at 0.9013 0.2677 0.3961; neighbours 1 Te at 1.90 Å, 1 Ti at 1.98 Å, 1 Mn at 2.20 Å
O ×2 at 0.9725 0.5000 0.6562; neighbours 1 Te at 1.95 Å, 2 Ti at 2.06 Å
O ×2 at 0.8509 0.5000 0.9005; neighbours 2 Ti at 1.88 Å, 1 Mn at 2.15 Å
O ×2 at 0.9844 0.0000 0.7046; neighbours 2 Ti at 1.88 Å, 1 Mn at 2.06 Å
O ×2 at 0.9999 0.0000 0.2084; neighbours 1 Ti at 1.90 Å, 2 Mn at 1.92 Å
O ×4 at 0.7709 0.2781 0.6479; neighbours 1 Te at 1.92 Å, 1 Ti at 1.95 Å, 1 Mn at 2.19 Å
O ×2 at 0.8127 0.0000 0.8913; neighbours 1 Te at 1.98 Å, 2 Ti at 2.03 Å
O ×2 at 0.6711 0.5000 0.4055; neighbours 1 Te at 1.91 Å, 2 Mn at 1.98 Å
O ×4 at 0.7485 0.7884 0.1455; neighbours 1 Te at 1.92 Å, 1 Ti at 1.97 Å, 1 Mn at 2.26 Å
O ×2 at 0.6747 0.0000 0.3905; neighbours 2 Mn at 1.90 Å, 1 Ti at 2.01 Å
O ×4 at 0.5808 0.7698 0.9024; neighbours 1 Te at 1.88 Å, 1 Ti at 2.02 Å, 1 Mn at 2.10 Å
O ×2 at 0.5318 0.0000 0.1583; neighbours 1 Te at 1.96 Å, 2 Mn at 1.99 Å
Volume 283.5 Å³ per formula unit, formation energy -2.124 eV/atom

MnV2TeO7
Space group P-1 (No. 2), 22 atoms in the conventional cell
Cell: a = 6.693 Å, b = 6.867 Å, c = 7.821 Å, α = 94.22 °, β = 114.20 °, γ = 114.70 °
Mn ×2 at 0.4401 0.0654 0.1846; neighbours 6 O at 2.09–2.29 Å
V ×2 at 0.0283 0.8854 0.6691; neighbours 6 O at 1.67–2.10 Å
V ×2 at 0.5036 0.5670 0.3261; neighbours 5 O at 1.65–1.97 Å
Te ×2 at 0.0486 0.6906 0.2837; neighbours 4 O at 1.87–2.31 Å
O ×2 at 0.1432 0.9854 0.2555; neighbours 1 Te at 1.91 Å, 1 V at 1.94 Å, 1 Mn at 2.14 Å
O ×2 at 0.4353 0.3674 0.1475; neighbours 1 V at 1.65 Å, 1 Mn at 2.13 Å
O ×2 at 0.1815 0.1826 0.6362; neighbours 3 V at 1.96–2.10 Å, 1 Te at 2.31 Å
O ×2 at 0.3380 0.7417 0.2514; neighbours 1 V at 1.92 Å, 1 Te at 1.94 Å, 1 Mn at 2.21 Å
O ×2 at 0.2083 0.7722 0.5574; neighbours 1 Te at 1.87 Å, 1 V at 2.09 Å, 1 Mn at 2.11 Å
O ×2 at 0.7532 0.1002 0.1164; neighbours 1 V at 1.67 Å, 2 Mn at 2.09–2.29 Å
O ×2 at 0.2637 0.4111 0.4158; neighbours 3 V at 1.93–1.95 Å
Volume 142.3 Å³ per formula unit, formation energy -2.118 eV/atom